# Relaxed crystal structures (calculated, from a machine-learned potential, ±0.07 eV/atom)

### Na2ErCPO7
Space group P2_1/m (No. 11), 24 atoms in the conventional cell
Cell: a = 4.992 Å, b = 6.902 Å, c = 9.319 Å, β = 90.72 °
Na ×4; neighbours 6 O at 2.23–2.70 Å
Er ×2; neighbours 7 O at 2.22–2.71 Å
P ×2; neighbours 4 O at 1.53–1.56 Å
C ×2; neighbours 3 O at 1.25–1.31 Å
O ×2; neighbours 1 C at 1.25 Å, 2 Na at 2.23 Å
O ×2; neighbours 1 C at 1.30 Å, 1 Er at 2.32 Å, 2 Na at 2.32 Å
O ×2; neighbours 1 C at 1.31 Å, 1 Er at 2.24 Å, 2 Na at 2.36 Å
O ×4; neighbours 1 P at 1.53 Å, 1 Er at 2.22 Å, 1 Na at 2.51 Å
O ×2; neighbours 1 P at 1.56 Å, 2 Er at 2.37–2.71 Å, 2 Na at 2.70 Å
O ×2; neighbours 1 P at 1.54 Å, 1 Er at 2.27 Å, 2 Na at 2.53 Å
Volume 160.5 Å³ per formula unit, formation energy -2.647 eV/atom

---

### PuRu4B4
Space group I4_1/acd (No. 142), 72 atoms in the conventional cell
Cell: a = 7.434 Å, c = 15.009 Å
Pu ×8; neighbours 12 Ru at 2.90–3.20 Å, 12 B at 2.95–3.18 Å
B ×32; neighbours 1 B at 1.78 Å, 5 Ru at 2.12–2.26 Å, 3 Pu at 2.95–3.18 Å
Ru ×32; neighbours 5 B at 2.12–2.26 Å, 6 Ru at 2.71–3.10 Å, 3 Pu at 2.90–3.20 Å
Volume 103.7 Å³ per formula unit, formation energy -0.411 eV/atom
Same arrangement of atoms: SmRu4B4, YbRu4B4, YRu4B4, ErRu4B4

---

### Er2Pd2In
Space group P4/mbm (No. 127), 10 atoms in the conventional cell
Cell: a = 7.598 Å, c = 3.622 Å
Er ×4; neighbours 6 Pd at 2.81–2.93 Å, 4 In at 3.35 Å, 7 Er at 3.62–3.98 Å
In ×2; neighbours 4 Pd at 2.98 Å, 8 Er at 3.35 Å
Pd ×4; neighbours 1 Pd at 2.78 Å, 6 Er at 2.81–2.93 Å, 2 In at 2.98 Å
Volume 104.6 Å³ per formula unit, formation energy -0.960 eV/atom
Same arrangement of atoms: Yb2Au2In, Sm2Pd2Cd, Y2Cu2In, Y2Cu2Cd

---

### Tc3Pb
Space group Cmcm (No. 63), 16 atoms in the conventional cell
Cell: a = 5.385 Å, b = 10.831 Å, c = 4.480 Å
Tc ×4; neighbours 8 Tc at 2.69–3.38 Å, 4 Pb at 2.77–2.89 Å
Tc ×8; neighbours 8 Tc at 2.48–3.38 Å, 4 Pb at 2.88–3.16 Å
Pb ×4; neighbours 12 Tc at 2.77–3.16 Å
Volume 65.3 Å³ per formula unit, formation energy 0.441 eV/atom


# Relaxed crystal structures (±0.03 eV per atom)

### Rb3FeF3
Space group P1 (No. 1), 14 atoms in the conventional cell
Cell: a = 5.683 Å, b = 6.290 Å, c = 10.441 Å, α = 83.05 °, β = 79.01 °, γ = 66.07 °
Rb ×1; neighbours 5 F at 2.73–3.08 Å
Rb ×1; neighbours 4 F at 2.67–3.47 Å
Rb ×1; neighbours 5 F at 2.73–3.08 Å
Rb ×1; neighbours 4 F at 2.67–3.44 Å
Rb ×1; neighbours 5 F at 2.74–3.08 Å
Rb ×1; neighbours 5 F at 2.73–3.07 Å
Fe ×1; neighbours 3 F at 2.07–2.16 Å
Fe ×1; neighbours 3 F at 2.07–2.16 Å
F ×1; neighbours 1 Fe at 2.16 Å, 5 Rb at 2.77–3.08 Å
F ×1; neighbours 1 Fe at 2.16 Å, 5 Rb at 2.77–3.08 Å
F ×1; neighbours 1 Fe at 2.07 Å, 4 Rb at 2.67–3.47 Å
F ×1; neighbours 1 Fe at 2.15 Å, 5 Rb at 2.77–3.08 Å
F ×1; neighbours 1 Fe at 2.07 Å, 4 Rb at 2.67–3.44 Å
F ×1; neighbours 1 Fe at 2.16 Å, 5 Rb at 2.77–3.07 Å
Volume 167.2 Å³ per formula unit, formation energy −13.19 eV per formula unit

### Li9Co5Mn2O16
Space group C2 (No. 5), 64 atoms in the conventional cell
Cell: a = 18.728 Å, b = 5.607 Å, c = 4.946 Å, β = 100.99 °
Li ×4; neighbours 6 O at 1.94–2.13 Å
Li ×4; neighbours 6 O at 2.07–2.10 Å
Li ×2; neighbours 6 O at 2.07–2.13 Å
Li ×4; neighbours 6 O at 1.96–2.22 Å
Li ×2; neighbours 6 O at 2.03–2.13 Å
Li ×2; neighbours 6 O at 1.97–2.05 Å
Mn ×4; neighbours 6 O at 1.84–1.96 Å
Co ×4; neighbours 6 O at 1.90–1.92 Å
Co ×2; neighbours 6 O at 1.90–1.94 Å
Co ×4; neighbours 6 O at 1.89–1.94 Å
O ×4; neighbours 1 Mn at 1.91 Å, 2 Co at 1.92 Å, 3 Li at 2.09–2.13 Å
O ×4; neighbours 3 Co at 1.91–1.94 Å, 3 Li at 2.07–2.14 Å
O ×4; neighbours 2 Co at 1.90–1.93 Å, 1 Mn at 1.95 Å, 3 Li at 2.07–2.10 Å
O ×4; neighbours 2 Co at 1.89 Å, 4 Li at 1.94–2.11 Å
O ×4; neighbours 1 Mn at 1.86 Å, 1 Co at 1.92 Å, 4 Li at 1.96–2.07 Å
O ×4; neighbours 2 Co at 1.91 Å, 1 Mn at 1.96 Å, 3 Li at 2.08–2.22 Å
O ×4; neighbours 1 Mn at 1.92 Å, 2 Co at 1.92 Å, 3 Li at 2.08–2.10 Å
O ×4; neighbours 1 Mn at 1.84 Å, 1 Co at 1.94 Å, 4 Li at 1.98–2.13 Å
Volume 255.0 Å³ per formula unit, formation energy −61.10 eV per formula unit